## Crystal structure (computed, from a machine-learned potential, ±0.05 eV/atom)

Rh2Zn11
Space group I-43m (No. 217), 52 atoms in the conventional cell
Cell: a = 9.042 Å
Zn ×8 at 0.8938 0.8938 0.8938; neighbours 9 Zn at 2.63–2.72 Å, 3 Rh at 2.65 Å
Zn ×24 at 0.8086 0.8086 0.4571; neighbours 2 Rh at 2.59–2.61 Å, 9 Zn at 2.62–2.98 Å
Zn ×12 at 0.0000 0.3551 0.0000; neighbours 11 Zn at 2.62–2.98 Å, 2 Rh at 2.75 Å
Rh ×8 at 0.6719 0.6719 0.6719; neighbours 12 Zn at 2.59–2.75 Å
Volume 184.8 Å³ per formula unit, formation energy -0.279 eV/atom
Same arrangement of atoms: Ni2Zn11, Co2Zn11, Ir2Zn11


## Crystal structures (±5 kJ/mol per atom)

Mg3Fe
Space group P6_3/mmc (No. 194), 8 atoms in the conventional cell
Cell: a = 5.980 Å, c = 4.823 Å
Mg ×6 at 0.3452 0.1726 0.7500; neighbours 8 Mg at 2.88–3.10 Å, 4 Fe at 2.93–2.99 Å
Fe ×2 at 0.3333 0.6667 0.7500; neighbours 12 Mg at 2.93–2.99 Å
Volume 74.7 Å³ per formula unit, formation energy 89 kJ/mol
Same arrangement of atoms: YEr3, Lu3Tl, Mg3Sc, YbPm3

AlCr3O6
Space group P-3m1 (No. 164), 40 atoms in the conventional cell
Cell: a = 5.769 Å, c = 14.136 Å
Al ×2 at 0.3333 0.6667 0.4541; neighbours 4 O at 1.79 Å
Al ×2 at 0.0000 0.0000 0.1279; neighbours 4 O at 1.80 Å
Cr ×3 at 0.5000 0.5000 0.0000; neighbours 6 O at 1.90–2.03 Å
Cr ×6 at 0.1698 0.8302 0.6675; neighbours 6 O at 1.89–2.05 Å
Cr ×2 at 0.3333 0.6667 0.8282; neighbours 6 O at 1.93–2.05 Å
Cr ×1 at 0.0000 0.0000 0.5000; neighbours 6 O at 1.99 Å
O ×2 at 0.6667 0.3333 0.9349; neighbours 3 Cr at 1.90 Å
O ×2 at 0.3333 0.6667 0.5816; neighbours 1 Al at 1.80 Å, 3 Cr at 2.04 Å
O ×2 at 0.0000 0.0000 0.2562; neighbours 1 Al at 1.81 Å, 3 Cr at 2.01 Å
O ×6 at 0.6610 0.8305 0.9160; neighbours 1 Al at 1.80 Å, 3 Cr at 2.03–2.05 Å
O ×6 at 0.3231 0.1615 0.5819; neighbours 1 Al at 1.79 Å, 3 Cr at 1.99–2.05 Å
O ×6 at 0.9653 0.4826 0.2584; neighbours 3 Cr at 1.89–1.93 Å
Volume 101.9 Å³ per formula unit, formation energy -2465 kJ/mol
Same arrangement of atoms: AlFe3O6, YFe3O6

Rb2MnTe2S6
Space group P-3c1 (No. 165), 22 atoms in the conventional cell
Cell: a = 6.865 Å, c = 15.162 Å
Rb ×4 at 0.3333 0.6667 0.7890; neighbours 9 S at 3.31–4.24 Å
Mn ×2 at 0.0000 0.0000 0.5000; neighbours 6 S at 2.60 Å
Te ×4 at 0.3333 0.6667 0.5348; neighbours 3 S at 2.35 Å
S ×12 at 0.0900 0.3291 0.6083; neighbours 1 Te at 2.35 Å, 1 Mn at 2.60 Å, 3 Rb at 3.31–4.24 Å
Volume 309.4 Å³ per formula unit, formation energy -743 kJ/mol
Same arrangement of atoms: Cs2MnTe2S6